Crystal structures (calculated, ±0.03 eV per atom)

### Li5Co2Mn3P6O24
Space group P1 (No. 1), 40 atoms in the conventional cell
Cell: a = 8.106 Å, b = 8.135 Å, c = 8.558 Å, α = 94.72 °, β = 116.14 °, γ = 116.43 °
Li ×1 at 0.3241 0.8335 0.1958; neighbours 5 O at 1.94–2.40 Å
Li ×1 at 0.5039 0.7689 0.8870; neighbours 5 O at 1.95–2.38 Å
Li ×1 at 0.4611 0.1981 0.1285; neighbours 5 O at 1.94–2.20 Å
Li ×1 at 0.0115 0.6598 0.8342; neighbours 4 O at 1.90–2.41 Å
Li ×1 at 0.1343 0.9104 0.3730; neighbours 4 O at 1.88–2.18 Å
Mn ×1 at 0.3006 0.3553 0.6489; neighbours 6 O at 1.84–2.27 Å
Mn ×1 at 0.7022 0.1410 0.8337; neighbours 6 O at 1.90–2.49 Å
Mn ×1 at 0.6807 0.6391 0.3349; neighbours 6 O at 1.85–2.48 Å
Co ×1 at 0.0121 0.0079 0.0152; neighbours 6 O at 2.02–2.48 Å
Co ×1 at 0.9873 0.4951 0.4618; neighbours 5 O at 1.98–2.28 Å
P ×1 at 0.7835 0.0463 0.2516; neighbours 4 O at 1.50–1.55 Å
P ×1 at 0.2022 0.4138 0.9535; neighbours 4 O at 1.51–1.56 Å
P ×1 at 0.4578 0.7479 0.5363; neighbours 4 O at 1.49–1.58 Å
P ×1 at 0.5266 0.2686 0.4660; neighbours 4 O at 1.51–1.58 Å
P ×1 at 0.7812 0.5697 0.0290; neighbours 4 O at 1.51–1.58 Å
P ×1 at 0.2170 0.9557 0.7396; neighbours 4 O at 1.52–1.55 Å
O ×1 at 0.4016 0.4168 0.0941; neighbours 1 P at 1.52 Å, 1 Li at 2.05 Å, 1 Mn at 2.07 Å
O ×1 at 0.5189 0.6568 0.4270; neighbours 1 P at 1.51 Å, 1 Mn at 1.85 Å
O ×1 at 0.8076 0.8991 0.3477; neighbours 1 P at 1.54 Å, 1 Mn at 1.86 Å
O ×1 at 0.7973 0.9971 0.0807; neighbours 1 P at 1.55 Å, 1 Li at 1.99 Å, 1 Co at 2.02 Å, 1 Mn at 2.49 Å
O ×1 at 0.5724 0.0314 0.1955; neighbours 1 P at 1.50 Å, 2 Li at 1.94 Å
O ×1 at 0.9800 0.2543 0.3844; neighbours 1 P at 1.54 Å, 1 Co at 1.98 Å, 1 Mn at 2.27 Å
O ×1 at 0.0129 0.2511 0.9632; neighbours 1 P at 1.56 Å, 1 Mn at 1.93 Å, 1 Co at 2.06 Å
O ×1 at 0.1377 0.3443 0.7504; neighbours 1 P at 1.55 Å, 1 Mn at 1.85 Å
O ×1 at 0.6587 0.2017 0.5975; neighbours 1 P at 1.51 Å, 1 Mn at 2.04 Å
O ×1 at 0.3160 0.5983 0.5985; neighbours 1 P at 1.58 Å, 1 Mn at 2.02 Å, 1 Co at 2.07 Å, 1 Li at 2.14 Å
O ×1 at 0.3090 0.1099 0.2900; neighbours 1 P at 1.54 Å, 3 Li at 2.04–2.40 Å, 1 Co at 2.22 Å
O ×1 at 0.7477 0.3710 0.9666; neighbours 1 P at 1.52 Å, 1 Mn at 1.90 Å
O ×1 at 0.2248 0.6102 0.9902; neighbours 1 P at 1.51 Å, 2 Li at 1.90–1.99 Å
O ×1 at 0.6709 0.9068 0.7220; neighbours 1 P at 1.56 Å, 1 Mn at 1.91 Å, 1 Li at 2.38 Å, 1 Co at 2.48 Å
O ×1 at 0.6736 0.4056 0.4002; neighbours 1 P at 1.58 Å, 1 Mn at 2.01 Å, 1 Co at 2.09 Å, 1 Li at 2.11 Å
O ×1 at 0.3186 0.8155 0.4184; neighbours 1 P at 1.49 Å, 2 Li at 1.88–1.94 Å
O ×1 at 0.8496 0.6129 0.2389; neighbours 1 P at 1.58 Å, 1 Mn at 1.95 Å, 1 Li at 2.18 Å, 1 Co at 2.28 Å
O ×1 at 0.9713 0.7375 0.0280; neighbours 1 P at 1.54 Å, 2 Li at 1.94–2.25 Å, 1 Co at 2.09 Å
O ×1 at 0.0312 0.7401 0.6174; neighbours 1 P at 1.55 Å, 1 Li at 2.06 Å, 1 Co at 2.09 Å, 1 Mn at 2.48 Å
O ×1 at 0.4343 0.9677 0.8195; neighbours 1 P at 1.53 Å, 1 Mn at 1.93 Å, 1 Li at 1.99 Å
O ×1 at 0.1868 0.0078 0.8959; neighbours 1 P at 1.52 Å, 2 Li at 1.96–2.41 Å, 1 Co at 2.08 Å
O ×1 at 0.2227 0.0874 0.6219; neighbours 1 P at 1.53 Å, 1 Mn at 1.94 Å, 1 Li at 2.09 Å
O ×1 at 0.4924 0.3954 0.5746; neighbours 1 P at 1.53 Å, 1 Mn at 1.84 Å
O ×1 at 0.5779 0.5704 0.9110; neighbours 1 P at 1.51 Å, 1 Li at 1.95 Å, 1 Mn at 2.13 Å
Volume 425.6 Å³ per formula unit, formation energy -94.10 eV per formula unit

### Li4Co3Mn3Sb2O16
Space group Cm (No. 8), 56 atoms in the conventional cell
Cell: a = 10.039 Å, b = 5.722 Å, c = 9.481 Å, β = 92.42 °
Li ×2 at 0.8420 0.5000 0.0923; neighbours 4 O at 1.89–1.97 Å
Li ×2 at 0.9956 0.0000 0.0086; neighbours 4 O at 1.79–1.92 Å
Li ×2 at 0.9879 0.0000 0.5109; neighbours 4 O at 1.76–1.98 Å
Li ×2 at 0.6678 0.0000 0.5997; neighbours 4 O at 1.88–2.03 Å
Mn ×2 at 0.6672 0.5000 0.7882; neighbours 6 O at 1.87–2.09 Å
Mn ×4 at 0.5838 0.2466 0.2869; neighbours 6 O at 1.88–2.19 Å
Co ×4 at 0.9141 0.7450 0.7856; neighbours 6 O at 1.89–1.98 Å
Co ×2 at 0.8288 0.0000 0.2839; neighbours 6 O at 1.89–1.98 Å
Sb ×2 at 0.8311 0.5000 0.5156; neighbours 6 O at 1.96–2.05 Å
Sb ×2 at 0.6727 0.0000 0.0099; neighbours 6 O at 1.96–2.06 Å
O ×2 at 0.9821 0.5000 0.6687; neighbours 2 Co at 1.93 Å, 1 Li at 2.00 Å, 1 Sb at 2.05 Å
O ×2 at 0.8340 0.5000 0.8846; neighbours 1 Mn at 1.87 Å, 2 Co at 1.89 Å, 1 Li at 1.97 Å
O ×2 at 0.9977 0.0000 0.6970; neighbours 1 Li at 1.76 Å, 1 Mn at 1.88 Å, 2 Co at 1.90 Å
O ×2 at 0.9950 0.0000 0.1969; neighbours 1 Li at 1.79 Å, 2 Mn at 1.89 Å, 1 Co at 1.89 Å
O ×2 at 0.8365 0.0000 0.8951; neighbours 1 Li at 1.89 Å, 2 Co at 1.97 Å, 1 Sb at 2.01 Å
O ×2 at 0.6574 0.5000 0.4105; neighbours 1 Sb at 1.97 Å, 1 Li at 1.98 Å, 2 Mn at 1.99 Å
O ×2 at 0.6697 0.0000 0.3861; neighbours 2 Mn at 1.88 Å, 1 Co at 1.90 Å, 1 Li at 2.03 Å
O ×2 at 0.5241 0.0000 0.1536; neighbours 1 Li at 1.89 Å, 2 Mn at 1.97 Å, 1 Sb at 2.06 Å
O ×4 at 0.9090 0.7522 0.4065; neighbours 1 Li at 1.88 Å, 1 Sb at 1.96 Å, 1 Co at 1.98 Å, 1 Mn at 2.13 Å
O ×4 at 0.7637 0.7311 0.6559; neighbours 1 Li at 1.88 Å, 1 Co at 1.91 Å, 1 Sb at 2.01 Å, 1 Mn at 2.09 Å
O ×4 at 0.7549 0.2216 0.1521; neighbours 1 Co at 1.91 Å, 1 Li at 1.91 Å, 1 Sb at 2.00 Å, 1 Mn at 2.19 Å
O ×4 at 0.5784 0.2522 0.9083; neighbours 1 Li at 1.92 Å, 1 Sb at 1.96 Å, 1 Co at 1.98 Å, 1 Mn at 2.05 Å
Volume 272.1 Å³ per formula unit, formation energy -52.18 eV per formula unit

### Li4Co3Mn3Sn2O16
Space group P1 (No. 1), 28 atoms in the conventional cell
Cell: a = 5.691 Å, b = 5.717 Å, c = 9.479 Å, α = 90.31 °, β = 90.29 °, γ = 119.25 °
Li ×1 at 0.3406 0.6777 0.1003; neighbours 4 O at 1.86–2.01 Å
Li ×1 at 0.9968 0.0023 0.0049; neighbours 4 O at 1.77–1.89 Å
Li ×1 at 0.9894 0.9927 0.5065; neighbours 4 O at 1.76–1.88 Å
Li ×1 at 0.6663 0.3316 0.6079; neighbours 4 O at 1.90–2.07 Å
Mn ×1 at 0.1700 0.8315 0.7851; neighbours 6 O at 1.88–1.94 Å
Mn ×1 at 0.8299 0.6597 0.2836; neighbours 6 O at 1.88–1.94 Å
Mn ×1 at 0.3360 0.1689 0.2857; neighbours 6 O at 1.90–2.15 Å
Co ×1 at 0.6623 0.8322 0.7852; neighbours 6 O at 1.90–1.95 Å
Co ×1 at 0.1699 0.3396 0.7860; neighbours 6 O at 1.91–1.94 Å
Co ×1 at 0.8284 0.1685 0.2851; neighbours 6 O at 1.90–1.96 Å
Sn ×1 at 0.3299 0.6561 0.5112; neighbours 6 O at 2.00–2.12 Å
Sn ×1 at 0.6722 0.3365 0.0053; neighbours 6 O at 2.00–2.15 Å
O ×1 at 0.6752 0.8364 0.3946; neighbours 1 Li at 1.88 Å, 1 Mn at 1.94 Å, 1 Co at 1.96 Å, 1 Sn at 2.05 Å
O ×1 at 0.4841 0.5160 0.6694; neighbours 1 Li at 1.90 Å, 2 Co at 1.92 Å, 1 Sn at 2.08 Å
O ×1 at 0.3349 0.6700 0.8886; neighbours 1 Mn at 1.88 Å, 2 Co at 1.91 Å, 1 Li at 2.01 Å
O ×1 at 0.9996 0.0002 0.6918; neighbours 1 Li at 1.76 Å, 1 Mn at 1.89 Å, 2 Co at 1.90 Å
O ×1 at 0.9974 0.9949 0.1916; neighbours 1 Li at 1.77 Å, 2 Mn at 1.89 Å, 1 Co at 1.90 Å
O ×1 at 0.1519 0.3079 0.4019; neighbours 1 Li at 1.87 Å, 1 Mn at 1.94 Å, 1 Co at 1.95 Å, 1 Sn at 2.01 Å
O ×1 at 0.4801 0.9656 0.6666; neighbours 1 Li at 1.91 Å, 1 Mn at 1.92 Å, 1 Co at 1.92 Å, 1 Sn at 2.12 Å
O ×1 at 0.0312 0.5170 0.6700; neighbours 1 Li at 1.90 Å, 1 Mn at 1.90 Å, 1 Co at 1.91 Å, 1 Sn at 2.12 Å
O ×1 at 0.8457 0.1606 0.8966; neighbours 1 Li at 1.84 Å, 2 Co at 1.93 Å, 1 Sn at 2.00 Å
O ×1 at 0.1383 0.8146 0.4051; neighbours 1 Li at 1.88 Å, 2 Mn at 1.91–2.11 Å, 1 Sn at 2.00 Å
O ×1 at 0.9727 0.4827 0.1694; neighbours 1 Mn at 1.91 Å, 1 Co at 1.92 Å, 1 Li at 1.95 Å, 1 Sn at 2.15 Å
O ×1 at 0.5221 0.0398 0.1622; neighbours 1 Li at 1.89 Å, 1 Co at 1.91 Å, 1 Mn at 1.95 Å, 1 Sn at 2.11 Å
O ×1 at 0.6666 0.3389 0.3894; neighbours 2 Mn at 1.90 Å, 1 Co at 1.91 Å, 1 Li at 2.07 Å
O ×1 at 0.8497 0.6865 0.8961; neighbours 1 Li at 1.88 Å, 1 Mn at 1.92 Å, 1 Co at 1.95 Å, 1 Sn at 2.04 Å
O ×1 at 0.5419 0.5151 0.1542; neighbours 1 Li at 1.86 Å, 2 Mn at 1.88–2.15 Å, 1 Sn at 2.08 Å
O ×1 at 0.3172 0.1568 0.8979; neighbours 1 Li at 1.89 Å, 1 Mn at 1.94 Å, 1 Co at 1.94 Å, 1 Sn at 2.03 Å
Volume 269.0 Å³ per formula unit, formation energy -53.24 eV per formula unit

### Li4Co3Mn2Sn3O16
Space group P1 (No. 1), 28 atoms in the conventional cell
Cell: a = 5.841 Å, b = 5.879 Å, c = 9.345 Å, α = 90.61 °, β = 90.16 °, γ = 119.10 °
Li ×1 at 0.3239 0.6758 0.8886; neighbours 4 O at 1.94–2.04 Å
Li ×1 at 0.0249 0.9714 0.9910; neighbours 4 O at 1.70–2.14 Å
Li ×1 at 0.0176 0.9649 0.4989; neighbours 4 O at 1.77–2.01 Å
Li ×1 at 0.6602 0.3491 0.4027; neighbours 4 O at 1.91–2.04 Å
Mn ×1 at 0.3306 0.6678 0.4967; neighbours 6 O at 1.92–2.28 Å
Mn ×1 at 0.6603 0.3402 0.9781; neighbours 6 O at 1.92–2.01 Å
Co ×1 at 0.1730 0.8416 0.2126; neighbours 6 O at 1.89–2.04 Å
Co ×1 at 0.3362 0.1588 0.7172; neighbours 6 O at 1.90–1.98 Å
Co ×1 at 0.8254 0.6501 0.7172; neighbours 6 O at 1.90–2.00 Å
Sn ×1 at 0.1684 0.3496 0.2109; neighbours 6 O at 2.01–2.06 Å
Sn ×1 at 0.6615 0.8455 0.2111; neighbours 6 O at 2.01–2.07 Å
Sn ×1 at 0.8333 0.1595 0.7102; neighbours 6 O at 2.01–2.11 Å
O ×1 at 0.1675 0.3005 0.5978; neighbours 1 Co at 1.93 Å, 1 Li at 1.95 Å, 1 Sn at 2.01 Å, 1 Mn at 2.12 Å
O ×1 at 0.4826 0.5351 0.3484; neighbours 1 Li at 1.91 Å, 1 Mn at 1.99 Å, 2 Sn at 2.05 Å
O ×1 at 0.3227 0.6812 0.0967; neighbours 1 Co at 1.90 Å, 1 Li at 1.94 Å, 2 Sn at 2.02 Å
O ×1 at 0.0113 0.0065 0.3121; neighbours 1 Li at 1.77 Å, 1 Co at 1.89 Å, 2 Sn at 2.01 Å
O ×1 at 0.0064 0.9813 0.8102; neighbours 1 Li at 1.70 Å, 2 Co at 1.90 Å, 1 Sn at 2.01 Å
O ×1 at 0.6710 0.8152 0.5984; neighbours 1 Co at 1.96 Å, 1 Mn at 1.98 Å, 1 Li at 2.01 Å, 1 Sn at 2.04 Å
O ×1 at 0.0411 0.5504 0.3412; neighbours 1 Co at 1.93 Å, 1 Li at 2.04 Å, 1 Sn at 2.06 Å, 1 Mn at 2.07 Å
O ×1 at 0.4743 0.9900 0.3319; neighbours 1 Co at 1.89 Å, 1 Li at 1.95 Å, 1 Sn at 2.02 Å, 1 Mn at 2.28 Å
O ×1 at 0.8374 0.1721 0.0841; neighbours 1 Mn at 2.01 Å, 2 Sn at 2.06 Å, 1 Li at 2.14 Å
O ×1 at 0.1678 0.8191 0.6139; neighbours 1 Li at 1.84 Å, 1 Mn at 1.92 Å, 2 Co at 1.98–2.00 Å
O ×1 at 0.5145 0.0471 0.8490; neighbours 1 Mn at 1.92 Å, 1 Co at 1.93 Å, 1 Li at 1.95 Å, 1 Sn at 2.10 Å
O ×1 at 0.9491 0.4844 0.8479; neighbours 1 Co at 1.91 Å, 1 Mn at 1.92 Å, 1 Li at 1.95 Å, 1 Sn at 2.11 Å
O ×1 at 0.6534 0.3322 0.6111; neighbours 2 Co at 1.90 Å, 1 Li at 1.95 Å, 1 Sn at 2.01 Å
O ×1 at 0.3354 0.1686 0.0945; neighbours 1 Li at 1.87 Å, 1 Mn at 1.99 Å, 1 Co at 2.02 Å, 1 Sn at 2.06 Å
O ×1 at 0.5164 0.4746 0.8389; neighbours 1 Mn at 1.92 Å, 2 Co at 1.96 Å, 1 Li at 2.04 Å
O ×1 at 0.8335 0.6672 0.0965; neighbours 1 Li at 1.88 Å, 1 Mn at 2.00 Å, 1 Co at 2.04 Å, 1 Sn at 2.06 Å
Volume 280.4 Å³ per formula unit, formation energy -51.03 eV per formula unit